Crystal structure (calculated, from a machine-learned potential, ±0.7 kcal/mol per atom)

LiCoP3O9
Space group Pbcm (No. 57), 56 atoms in the conventional cell
Cell: a = 5.039 Å, b = 11.884 Å, c = 12.966 Å
Li ×4 at 0.9785 0.5098 0.7500
Co ×4 at 0.0000 0.5000 0.5000
P ×8 at 0.4930 0.5864 0.8633
P ×4 at 0.2527 0.2500 0.5000
O ×8 at 0.3150 0.9985 0.8964
O ×8 at 0.8945 0.6561 0.4517
O ×4 at 0.5812 0.8771 0.2500
O ×8 at 0.7957 0.4407 0.1364
O ×8 at 0.5363 0.7020 0.5806
Volume 194.1 Å³ per formula unit, formation energy -753 kcal/mol